Lowest-energy products of mixtures of solids, 0 K (computed)

AlBr3 + Y = Al + YBr3
Formation energies (kJ/mol): AlBr3 -497; Y 0; Al 0; YBr3 -834.
ΔE = 1×(0) + 1×(-834) − 1×(-497) − 1×(0) = -337 ± 10 kJ/mol

AcN + Li3N: no products of lower energy found

Ce2Se3 + Pm2Se3: no products of lower energy found

LiBr + PbBr2: no products of lower energy found


Crystal structures (±0.7 kcal/mol per atom)

### AlSb2Te2BrCl4
Space group C2/c (No. 15), 80 atoms in the conventional cell
Cell: a = 21.171 Å, b = 8.281 Å, c = 13.044 Å, β = 98.61 °
Al ×8 at 0.7682 0.1248 0.8281; neighbours 4 Cl at 2.13–2.16 Å
Sb ×8 at 0.9359 0.8774 0.8905; neighbours 3 Te at 2.86–2.90 Å
Sb ×8 at 0.5600 0.1272 0.1093; neighbours 3 Te at 2.89 Å
Te ×8 at 0.5710 0.3738 0.9558; neighbours 3 Sb at 2.86–2.89 Å
Te ×8 at 0.9239 0.6240 0.0395; neighbours 3 Sb at 2.89 Å
Br ×4 at 0.0000 0.6253 0.7500
Br ×4 at 0.5000 0.3755 0.2500
Cl ×8 at 0.7965 0.3415 0.9152; neighbours 1 Al at 2.16 Å
Cl ×8 at 0.7905 0.9148 0.9235; neighbours 1 Al at 2.15 Å
Cl ×8 at 0.8279 0.1177 0.7105; neighbours 1 Al at 2.13 Å
Cl ×8 at 0.6679 0.1307 0.7779; neighbours 1 Al at 2.13 Å
Volume 282.6 Å³ per formula unit, formation energy -234 kcal/mol

### Cs3AlBr6
Space group Fm-3m (No. 225), 40 atoms in the conventional cell
Cell: a = 11.542 Å
Cs ×8 at 0.7500 0.7500 0.2500; neighbours 12 Br at 4.10 Å
Cs ×4 at 0.5000 0.5000 0.0000; neighbours 6 Br at 3.29 Å
Al ×4 at 0.0000 0.5000 0.0000; neighbours 6 Br at 2.48 Å
Br ×24 at 0.2149 0.5000 0.0000; neighbours 1 Al at 2.48 Å, 5 Cs at 3.29–4.10 Å
Volume 384.4 Å³ per formula unit, formation energy -405 kcal/mol
Same arrangement of atoms: Rb3ScCl6, K3GaCl6, K3ScF6, Cs3CoF6

### CsAlBr4
Space group Pnma (No. 62), 24 atoms in the conventional cell
Cell: a = 12.044 Å, b = 7.380 Å, c = 9.778 Å
Cs ×4 at 0.6809 0.2500 0.3309; neighbours 12 Br at 3.64–4.55 Å
Al ×4 at 0.0708 0.2500 0.6935; neighbours 4 Br at 2.29 Å
Br ×8 at 0.4168 0.5000 0.3332; neighbours 1 Al at 2.30 Å, 3 Cs at 3.68–3.95 Å
Br ×4 at 0.9048 0.2500 0.5803; neighbours 1 Al at 2.29 Å, 3 Cs at 3.64–4.55 Å
Br ×4 at 0.2212 0.2500 0.5500; neighbours 1 Al at 2.29 Å, 3 Cs at 3.76–4.04 Å
Volume 217.3 Å³ per formula unit, formation energy -233 kcal/mol

### Cs2HgAlBr6
Space group Fm-3m (No. 225), 40 atoms in the conventional cell
Cell: a = 10.863 Å
Cs ×8 at 0.7500 0.7500 0.2500; neighbours 12 Br at 3.85 Å
Al ×4 at 0.5000 0.5000 0.5000; neighbours 6 Br at 2.51 Å
Hg ×4 at 0.0000 0.5000 0.5000; neighbours 6 Br at 2.92 Å
Br ×24 at 0.7308 0.0000 0.0000; neighbours 1 Al at 2.51 Å, 1 Hg at 2.92 Å, 4 Cs at 3.85 Å
Volume 320.5 Å³ per formula unit, formation energy -322 kcal/mol
Same arrangement of atoms: K2LiSbF6, Cs2KYbCl6, Rb2AgScBr6, Ba2ErMoO6

### Cs2KAlBr6
Space group Fm-3m (No. 225), 40 atoms in the conventional cell
Cell: a = 11.087 Å
Cs ×8 at 0.7500 0.2500 0.2500; neighbours 12 Br at 3.93 Å
K ×4 at 0.5000 0.5000 0.5000; neighbours 6 Br at 3.06 Å
Al ×4 at 0.5000 0.0000 0.5000; neighbours 6 Br at 2.48 Å
Br ×24 at 0.2241 0.0000 0.0000; neighbours 1 Al at 2.48 Å, 1 K at 3.06 Å, 4 Cs at 3.93 Å
Volume 340.7 Å³ per formula unit, formation energy -412 kcal/mol
Same arrangement of atoms: Cs2ScInI6, Cs2KGaI6, Cs2RbGaCl6, Ba2TbBiO6

### Cs2RbAlBr6
Space group Fm-3m (No. 225), 40 atoms in the conventional cell
Cell: a = 11.278 Å
Cs ×8 at 0.7500 0.2500 0.2500; neighbours 12 Br at 4.00 Å
Rb ×4 at 0.5000 0.5000 0.5000; neighbours 6 Br at 3.16 Å
Al ×4 at 0.0000 0.0000 0.0000; neighbours 6 Br at 2.48 Å
Br ×24 at 0.2201 0.0000 0.0000; neighbours 1 Al at 2.48 Å, 1 Rb at 3.16 Å, 4 Cs at 4.00 Å
Volume 358.6 Å³ per formula unit, formation energy -409 kcal/mol
Same arrangement of atoms: RbK2TmCl6, Ba2CaIrO6, Cs2KCrCl6


Solid-state reactions, energies at 0 K

4 AlBr3 + 3 ZrS2 = 2 Al2S3 + 3 ZrBr4   32 ± 13 kcal/mol
3 Rb2Se + Gd2Te3 = 3 Rb2Te + Gd2Se3   -45 ± 10 kcal/mol


Ca2AlH10BrO8 polymorphs (±14 kJ/mol)

A) P-1, 232.6 Å³ per formula unit, energy above the lowest 2.2 kJ/mol; a = 5.702 Å, b = 5.731 Å, c = 8.720 Å, α = 74.5 °, β = 71.4 °, γ = 60.4 °
   Ca: 7 O at 2.34–2.45 Å
   Al: 6 O at 1.90 Å
   H: 1 O at 0.96 Å
   O: 1 to 2 H at 0.96 Å, 0 to 1 Al at 1.90 Å, 1 to 2 Ca at 2.34–2.45 Å
B) P-1, 228.9 Å³ per formula unit, energy above the lowest 0.0 kJ/mol; a = 5.723 Å, b = 8.721 Å, c = 9.958 Å, α = 102.9 °, β = 90.1 °, γ = 108.6 °
   Ca: 7 O at 2.34–2.47 Å
   Al: 6 O at 1.90 Å
   H: 1 O at 0.96 Å
   O: 1 to 2 H at 0.96 Å, 1 to 2 Ca at 2.34–2.47 Å, 0 to 1 Al at 1.90 Å


Lowest-energy products of mixtures of solids, 0 K

AlBr3 + Ni: no products of lower energy found
WCl6 + SnCl4: no products of lower energy found
SbCl5 + NaCl → NaSbCl6   -33 ± 6 kJ/mol
Sb2Se3 + 2 Sc → 2 Sb + Sc2Se3   -816 ± 30 kJ/mol


Bond lengths by coordination number

| bond | neighbours | average length, median (Å) | average length, middle 80% (Å) | crystals | example |
| --- | --- | --- | --- | --- | --- |
| Al–Br | 4 | 2.30 | 2.29–2.32 | 25 | PrAl3Br12 |
| Al–Br | 6 | 2.48 | 2.47–2.50 | 25 | K3AlBr6 |


Lowest-energy products of mixtures of solids, 0 K

AlBr3 + Nd → Al + NdBr3   -344 ± 10 kJ/mol
AlF3 + CoF2: no products of lower energy found
SnCl2 + Ir: no products of lower energy found
PrF3 + Tm: no products of lower energy found
CdS + Cu: no products of lower energy found
In2S3 + 3 Sr → 2 In + 3 SrS   -1081 ± 30 kJ/mol


Solid-state reactions, energies at 0 K

2 AlBr3 + Gd2Te3 = Al2Te3 + 2 GdBr3   -109 ± 40 kJ/mol
4 KBr + HfTe2 = 2 K2Te + HfBr4   439 ± 30 kJ/mol
GaCl3 + LuBr3 = GaBr3 + LuCl3   -36 ± 6 kJ/mol
2 MgTe + ZrS2 = 2 MgS + ZrTe2   -51 ± 20 kJ/mol
3 K2Se + 2 GaBr3 = 6 KBr + Ga2Se3   -821 ± 50 kJ/mol
2 ScCl3 + La2S3 = Sc2S3 + 2 LaCl3   -116 ± 30 kJ/mol


Lowest-energy products of mixtures of solids, 0 K

AlBr3 + EuBr3: no products of lower energy found
4 CrCl3 + 3 Hf ⟶ 4 Cr + 3 HfCl4   -190 ± 9 kcal/mol
Fe2O3 + NiO ⟶ NiFe2O4   -5 ± 3 kcal/mol
HfBr4 + TaBr5: no products of lower energy found


AlBr3 + 3 K -> Al + 3 KBr   -6.88 ± 0.14 eV
CdI2 + Co: no products of lower energy found
PtO2 + Sn -> Pt + SnO2   -4.28 ± 0.08 eV
AuBr3 + TmBr3: no products of lower energy found